Relaxed crystal structure (computed, from a machine-learned potential, ±0.03 eV per atom)

TcF3
Space group C2/m (No. 12), 16 atoms in the conventional cell
Cell: a = 10.253 Å, b = 3.228 Å, c = 7.504 Å, β = 121.96 °
Tc ×2 at 0.0000 0.0000 0.5000; neighbours 6 F at 1.99–2.03 Å
Tc ×2 at 0.5000 0.5000 0.0000; neighbours 6 F at 2.01–2.03 Å
F ×4 at 0.1336 0.5000 0.6508; neighbours 2 Tc at 2.03 Å
F ×4 at 0.0793 0.0000 0.3085; neighbours 2 Tc at 1.99–2.01 Å
F ×4 at 0.6320 0.0000 0.0373; neighbours 2 Tc at 2.03 Å
Volume 52.7 Å³ per formula unit, formation energy -7.49 eV per formula unit